# Crystal structures of CaIrO3 (calculated, ±0.8 kcal/mol)

1) Pm-3m, 59.5 Å³ per formula unit, energy above the lowest 33.7 kcal/mol; a = 3.904 Å
   Ca (0.500, 0.500, 0.500): 12 O at 2.76 Å
   Ir (0.000, 0.000, 0.000): 6 O at 1.95 Å
   O (0.000, 0.000, 0.500): 2 Ir at 1.95 Å, 4 Ca at 2.76 Å
2) Pnma, 56.5 Å³ per formula unit, energy above the lowest 4.1 kcal/mol; a = 5.600 Å, b = 7.619 Å, c = 5.301 Å
   Ca (0.063, 0.750, 0.519): 8 O at 2.26–2.67 Å
   Ir (0.000, 0.000, 0.000): 6 O at 2.00–2.02 Å
   O (0.197, 0.448, 0.309): 2 Ir at 2.01 Å, 3 Ca at 2.28–2.67 Å
   O (0.540, 0.250, 0.606): 2 Ir at 2.00 Å, 2 Ca at 2.26–2.32 Å
3) C2/m, 63.6 Å³ per formula unit, energy above the lowest 15.4 kcal/mol; a = 12.222 Å, b = 3.306 Å, c = 6.372 Å, β = 99.2 °
   Ca (0.237, 0.000, 0.247): 7 O at 2.31–2.65 Å
   Ir (0.000, 0.000, 0.500): 4 O at 1.88–2.00 Å
   Ir (0.000, 0.500, 0.000): 6 O at 1.88–2.05 Å
   O (0.017, 0.000, 0.193): 3 Ir at 2.00–2.05 Å, 1 Ca at 2.65 Å
   O (0.156, 0.000, 0.564): 1 Ir at 1.88 Å, 3 Ca at 2.32–2.39 Å
   O (0.155, 0.500, 0.022): 1 Ir at 1.88 Å, 3 Ca at 2.31 Å
4) Cmcm, 55.8 Å³ per formula unit, energy above the lowest 0.0 kcal/mol; a = 3.144 Å, b = 9.790 Å, c = 7.253 Å
   Ca (0.000, 0.249, 0.750): 8 O at 2.32–2.49 Å
   Ir (0.500, 0.500, 0.500): 6 O at 1.96–2.04 Å
   O (0.000, 0.373, 0.450): 2 Ir at 2.04 Å, 3 Ca at 2.45–2.49 Å
   O (0.500, 0.423, 0.750): 2 Ir at 1.96 Å, 2 Ca at 2.32 Å


# Crystal structures of CaLa2FeO6 (±7 meV/atom)

A) C2/m, 132.0 Å³ per formula unit, energy above the lowest 0 meV/atom; a = 9.861 Å, b = 5.484 Å, c = 5.697 Å, β = 121.0 °
   Ca (0.000, 0.500, 0.500): 6 O at 2.24–2.26 Å
   La (0.258, 0.000, 0.770): 10 O at 2.32–3.39 Å
   Fe (0.500, 0.500, 0.000): 6 O at 1.85–2.15 Å
   O (0.238, 0.000, 0.346): 1 Fe at 2.15 Å, 1 Ca at 2.26 Å, 4 La at 2.32–3.39 Å
   O (0.061, 0.765, 0.840): 1 Fe at 1.85 Å, 1 Ca at 2.24 Å, 3 La at 2.48–3.16 Å
B) R-3, 127.6 Å³ per formula unit, energy above the lowest 4 meV/atom; a = 5.767 Å, c = 13.289 Å
   Ca (0.333, 0.667, 0.167): 6 O at 2.23 Å
   La (0.333, 0.667, 0.425): 12 O at 2.40–3.39 Å
   Fe (0.333, 0.667, 0.667): 6 O at 1.89 Å
   O (0.704, 0.938, 0.081): 1 Fe at 1.89 Å, 1 Ca at 2.23 Å, 4 La at 2.40–3.39 Å


# Crystal structures of CaLa3Mn4O12

A) R-3c, 228.8 Å³ per formula unit, relative energy 2 meV/atom; a = 10.961 Å, c = 13.193 Å
   Ca: 12 O at 2.42–3.06 Å
   La: 12 O at 2.43–3.05 Å
   Mn: 6 O at 1.94 Å
   O: 2 Mn at 1.94 Å, 1 Ca at 2.42–3.06 Å, 3 La at 2.43–3.05 Å

B) Pm, 229.2 Å³ per formula unit, relative energy 0 meV/atom; a = 5.444 Å, b = 7.706 Å, c = 5.463 Å, β = 90.1 °
   Ca: 12 O at 2.39–3.15 Å
   La: 12 O at 2.42–3.15 Å
   Mn: 6 O at 1.93–1.98 Å
   O: 2 Mn at 1.93–1.98 Å, 2 to 4 La at 2.42–3.15 Å, 0 to 2 Ca at 2.39–3.15 Å


# Crystal structures of CaLaCrBiO6

a) Pc, 130.6 Å³ per formula unit, relative energy 0 meV/atom; a = 5.598 Å, b = 5.815 Å, c = 9.741 Å, β = 124.5 °
   Ca: 8 O at 2.34–2.89 Å
   La: 9 O at 2.38–3.35 Å
   Cr: 6 O at 1.98–2.00 Å
   Bi: 6 O at 2.20–2.27 Å
   O: 1 Cr at 1.98–2.00 Å, 1 Bi at 2.20–2.27 Å, 1 to 2 La at 2.38–3.35 Å, 1 to 2 Ca at 2.34–2.89 Å

b) F-43m, 132.7 Å³ per formula unit, relative energy 211 meV/atom; a = 8.097 Å
   Ca: 12 O at 2.86 Å
   La: 12 O at 2.86 Å
   Cr: 6 O at 1.94 Å
   Bi: 6 O at 2.11 Å
   O: 1 Cr at 1.94 Å, 1 Bi at 2.11 Å, 2 Ca at 2.86 Å, 2 La at 2.86 Å